Crystal structure (calculated, machine-learned potential, ±3 kJ/mol per atom)

### Li6V3P8O29
Space group Cc (No. 9), 184 atoms in the conventional cell
Cell: a = 16.612 Å, b = 9.621 Å, c = 13.746 Å, β = 92.15 °
Li ×4 at 0.1225 0.7555 0.0523
Li ×4 at 0.0422 0.7322 0.5645
Li ×4 at 0.3398 0.5744 0.5511
Li ×4 at 0.8902 0.8277 0.4399
Li ×4 at 0.8212 0.5077 0.6037
Li ×4 at 0.0208 0.9495 0.9978
V ×4 at 0.7797 0.7731 0.2381
V ×4 at 0.2173 0.2233 0.7698
V ×4 at 0.9992 0.5712 0.7477
P ×4 at 0.1162 0.8035 0.8400
P ×4 at 0.0425 0.7221 0.3486
P ×4 at 0.3542 0.5648 0.3439
P ×4 at 0.1650 0.5036 0.1340
P ×4 at 0.8796 0.7946 0.6579
P ×4 at 0.9577 0.7301 0.1573
P ×4 at 0.6471 0.5434 0.1615
P ×4 at 0.8363 0.5037 0.3667
O ×4 at 0.5892 0.4120 0.5826
O ×4 at 0.1265 0.7829 0.3522
O ×4 at 0.0095 0.7788 0.0789
O ×4 at 0.0418 0.7103 0.8193
O ×4 at 0.1906 0.7192 0.8175
O ×4 at 0.1783 0.6204 0.2123
O ×4 at 0.2846 0.6642 0.3578
O ×4 at 0.3691 0.6148 0.0706
O ×4 at 0.3270 0.5844 0.8235
O ×4 at 0.0905 0.5819 0.6597
O ×4 at 0.0460 0.5677 0.3267
O ×4 at 0.2392 0.5954 0.6472
O ×4 at 0.1600 0.5684 0.0365
O ×4 at 0.9003 0.8895 0.7499
O ×4 at 0.4112 0.4376 0.9306
O ×4 at 0.8715 0.7849 0.1465
O ×4 at 0.9927 0.7897 0.2583
O ×4 at 0.9969 0.7582 0.4367
O ×4 at 0.9527 0.6998 0.6497
O ×4 at 0.8061 0.7061 0.6776
O ×4 at 0.8354 0.6501 0.3141
O ×4 at 0.7299 0.6176 0.1622
O ×4 at 0.1148 0.1357 0.4384
O ×4 at 0.6075 0.5759 0.2631
O ×4 at 0.6604 0.6131 0.6645
O ×4 at 0.9051 0.5775 0.8242
O ×4 at 0.9517 0.5711 0.1677
O ×4 at 0.7564 0.5660 0.8295
O ×4 at 0.8394 0.4751 0.9733
Volume 548.8 Å³ per formula unit, formation energy -11242 kJ/mol

---

Crystal structure (±0.7 kcal/mol per atom)

Li4V3P8O29
Space group P1 (No. 1), 88 atoms in the conventional cell
Cell: a = 9.490 Å, b = 9.534 Å, c = 14.103 Å, α = 86.10 °, β = 87.90 °, γ = 60.46 °
Li: neighbours 4 to 5 O at 1.83–2.43 Å
V: neighbours 6 O at 1.74–2.08 Å
P: neighbours 4 O at 1.45–1.64 Å
O: neighbours 1 to 2 P at 1.45–1.64 Å, 0 to 2 Li at 1.83–2.43 Å, 0 to 1 V at 1.74–2.08 Å
Volume 553.8 Å³ per formula unit, formation energy −2450 kcal/mol